# Relaxed crystal structures (computed, ±1.2 kcal/mol per atom)

### ScH3NCl3
Space group P-1 (No. 2), 32 atoms in the conventional cell
Cell: a = 6.917 Å, b = 9.107 Å, c = 9.167 Å, α = 72.34 °, β = 78.08 °, γ = 79.40 °
Sc ×2 at 0.9169 0.3055 0.0615
Sc ×2 at 0.5996 0.1914 0.4487
H ×2 at 0.2856 0.4148 0.5128
H ×2 at 0.1839 0.2706 0.5044
H ×2 at 0.2692 0.2605 0.6605
H ×2 at 0.5652 0.2422 0.9981
H ×2 at 0.7350 0.2420 0.8460
H ×2 at 0.7331 0.0910 0.9973
N ×2 at 0.2987 0.2963 0.5422
N ×2 at 0.2875 0.7903 0.0356
Cl ×2 at 0.9107 0.0822 0.2995
Cl ×2 at 0.4136 0.0494 0.3318
Cl ×2 at 0.2081 0.1813 0.9354
Cl ×2 at 0.7698 0.3103 0.5744
Cl ×2 at 0.8944 0.5442 0.8385
Cl ×2 at 0.3998 0.5843 0.7887
Volume 133.5 Å³ per formula unit, formation energy -271 kcal/mol

### MgH7C3NO6
Space group P6_3 (No. 173), 108 atoms in the conventional cell
Cell: a = 12.399 Å, c = 8.280 Å
Mg ×6 at 0.0055 0.3356 0.0875
H ×6 at 0.2733 0.5767 0.9993
H ×2 at 0.3333 0.6667 0.1607
H ×6 at 0.7555 0.3579 0.9938
H ×2 at 0.6667 0.3333 0.1555
H ×6 at 0.9387 0.0284 0.6812
H ×2 at 0.0000 0.0000 0.5199
H ×6 at 0.1188 0.2721 0.8009
H ×6 at 0.0576 0.5009 0.7880
H ×6 at 0.7745 0.1635 0.8948
C ×6 at 0.1842 0.3709 0.8233
C ×6 at 0.9598 0.4688 0.8157
C ×6 at 0.8439 0.1366 0.8643
N ×2 at 0.3333 0.6667 0.0382
N ×2 at 0.6667 0.3333 0.0329
N ×2 at 0.0000 0.0000 0.6424
O ×6 at 0.1617 0.4192 0.9431
O ×6 at 0.2747 0.4277 0.7297
O ×6 at 0.9138 0.3995 0.9375
O ×6 at 0.9020 0.5039 0.7260
O ×6 at 0.9366 0.1721 0.9545
O ×6 at 0.8239 0.0717 0.7390
Volume 183.7 Å³ per formula unit, formation energy -473 kcal/mol
Same arrangement of atoms: MnH7C3NO6, NiH7C3NO6, ZnH7C3NO6, CoH7C3NO6

### MgNiMnV4O12
Space group P1 (No. 1), 19 atoms in the conventional cell
Cell: a = 5.492 Å, b = 6.994 Å, c = 7.121 Å, α = 80.11 °, β = 78.12 °, γ = 75.83 °
Mg ×1 at 0.8320 0.4366 0.5885
Mn ×1 at 0.7475 0.0828 0.9202
V ×1 at 0.6253 0.6269 0.8804
V ×1 at 0.1936 0.7961 0.6313
V ×1 at 0.8465 0.1379 0.3734
V ×1 at 0.2910 0.3670 0.1832
Ni ×1 at 0.2481 0.9091 0.0938
O ×1 at 0.6211 0.8241 0.9968
O ×1 at 0.7794 0.3812 0.8938
O ×1 at 0.1477 0.9373 0.8104
O ×1 at 0.4925 0.6345 0.6441
O ×1 at 0.7530 0.1478 0.6195
O ×1 at 0.9537 0.6654 0.6675
O ×1 at 0.9878 0.3714 0.3298
O ×1 at 0.1952 0.9391 0.4079
O ×1 at 0.5164 0.3079 0.3224
O ×1 at 0.8795 0.0042 0.1815
O ×1 at 0.2995 0.6019 0.0566
O ×1 at 0.3403 0.1900 0.0380
Volume 257.4 Å³ per formula unit, formation energy -977 kcal/mol

### Na8HfMo6O24
Space group P2_1/c (No. 14), 78 atoms in the conventional cell
Cell: a = 9.679 Å, b = 11.377 Å, c = 11.801 Å, β = 118.47 °
Na ×4 at 0.1589 0.4343 0.2914
Na ×4 at 0.5847 0.7864 0.9000
Na ×4 at 0.6675 0.0330 0.3705
Na ×4 at 0.2244 0.6838 0.8074
Hf ×2 at 0.0000 0.5000 0.5000
Mo ×4 at 0.2748 0.3901 0.8216
Mo ×4 at 0.0122 0.1842 0.4973
Mo ×4 at 0.3979 0.6018 0.5887
O ×4 at 0.0902 0.4368 0.6834
O ×4 at 0.5807 0.6164 0.2267
O ×4 at 0.7875 0.8447 0.4082
O ×4 at 0.5706 0.5188 0.6471
O ×4 at 0.3958 0.7050 0.4789
O ×4 at 0.7489 0.7461 0.1210
O ×4 at 0.9323 0.1723 0.6009
O ×4 at 0.7781 0.0068 0.9905
O ×4 at 0.0259 0.6680 0.5753
O ×4 at 0.0854 0.9158 0.6295
O ×4 at 0.3249 0.0003 0.4368
O ×4 at 0.6069 0.1732 0.7819
Volume 571.2 Å³ per formula unit, formation energy -2036 kcal/mol

### NbRu2Al
Space group Fm-3m (No. 225), 16 atoms in the conventional cell
Cell: a = 6.133 Å
Nb ×4 at 0.0000 0.5000 0.0000
Al ×4 at 0.5000 0.0000 0.5000
Ru ×8 at 0.2500 0.7500 0.2500
Volume 57.7 Å³ per formula unit, formation energy -63 kcal/mol
Same arrangement of atoms: Dy2IrCu, ZrCo2In, LiAg2Cd, Ca2RhPd

### CsLa3
Space group Pm-3m (No. 221), 4 atoms in the conventional cell
Cell: a = 5.476 Å
Cs ×1 at 0.0000 0.0000 0.0000
La ×3 at 0.5000 0.5000 0.0000
Volume 164.2 Å³ per formula unit, formation energy 48 kcal/mol
Same arrangement of atoms: GdIr3, HoTl3, ScAl3, UAl3

# Relaxed crystal structures (±0.05 eV/atom)

### Li2CoMnO4
Space group P-1 (No. 2), 16 atoms in the conventional cell
Cell: a = 2.892 Å, b = 5.840 Å, c = 8.013 Å, α = 90.81 °, β = 90.40 °, γ = 93.72 °
Li ×2 at 0.7846 0.3616 0.8773; neighbours 6 O at 2.03–2.48 Å
Li ×2 at 0.2518 0.1222 0.6266; neighbours 6 O at 2.02–2.11 Å
Mn ×2 at 0.7636 0.3682 0.3735; neighbours 6 O at 1.89–2.21 Å, 1 Mn at 2.82 Å
Co ×2 at 0.2671 0.1192 0.1242; neighbours 6 O at 1.90–1.95 Å
O ×2 at 0.2082 0.6577 0.8696; neighbours 2 Co at 1.93–1.95 Å, 1 Mn at 1.95 Å, 3 Li at 2.03–2.48 Å
O ×2 at 0.7404 0.8994 0.1130; neighbours 3 Co at 1.90–1.94 Å, 3 Li at 2.08–2.12 Å
O ×2 at 0.7771 0.3821 0.6183; neighbours 3 Mn at 1.91–2.21 Å, 3 Li at 2.08–2.11 Å
O ×2 at 0.2958 0.1270 0.3635; neighbours 2 Mn at 1.89–2.15 Å, 1 Co at 1.92 Å, 3 Li at 2.02–2.11 Å
Volume 67.5 Å³ per formula unit, formation energy -1.960 eV/atom

### Mg2SbN3
Space group Cmc2_1 (No. 36), 24 atoms in the conventional cell
Cell: a = 10.240 Å, b = 5.885 Å, c = 5.329 Å
Mg ×8 at 0.6702 0.6619 0.9869; neighbours 4 N at 2.07–2.16 Å
Sb ×4 at 0.5000 0.1751 0.9813; neighbours 4 N at 1.94–2.03 Å
N ×8 at 0.6602 0.6752 0.3774; neighbours 1 Sb at 1.94 Å, 3 Mg at 2.07–2.09 Å
N ×4 at 0.0000 0.6521 0.3622; neighbours 2 Sb at 2.03 Å, 2 Mg at 2.16 Å
Volume 80.3 Å³ per formula unit, formation energy -0.492 eV/atom

### ZnCuF4
Space group C2/c (No. 15), 24 atoms in the conventional cell
Cell: a = 10.889 Å, b = 5.518 Å, c = 4.881 Å, β = 113.02 °
Zn ×4 at 0.5000 0.3033 0.2500; neighbours 6 F at 1.96–2.14 Å
Cu ×4 at 0.7500 0.2500 0.0000; neighbours 4 F at 1.90 Å
F ×8 at 0.6073 0.3949 0.6789; neighbours 1 Cu at 1.90 Å, 2 Zn at 2.02–2.14 Å
F ×8 at 0.8632 0.3829 0.8238; neighbours 1 Cu at 1.90 Å, 1 Zn at 1.96 Å
Volume 67.5 Å³ per formula unit, formation energy -2.233 eV/atom